Crystal structures of ScPd2In (computed, ±3 kJ/mol)

A) P4/mmm, 68.6 Å³ per formula unit, energy above the lowest 34.2 kJ/mol
   Sc: 8 Pd at 2.81 Å, 2 In at 3.12 Å, 4 Sc at 3.31 Å
   In: 8 Pd at 2.82 Å, 2 Sc at 3.12 Å, 4 In at 3.31 Å
   Pd: 4 Sc at 2.81 Å, 4 In at 2.82 Å, 6 Pd at 3.10–3.31 Å
B) Fm-3m, 67.6 Å³ per formula unit, energy above the lowest 0.0 kJ/mol
   Sc: 8 Pd at 2.80 Å, 6 In at 3.23 Å
   In: 8 Pd at 2.80 Å, 6 Sc at 3.23 Å
   Pd: 4 In at 2.80 Å, 4 Sc at 2.80 Å, 6 Pd at 3.23 Å


Crystal structures of ScPd2Pb (±0.6 kcal/mol)

A) Fm-3m, 70.2 Å³ per formula unit, relative energy 0.0 kcal/mol; a = 6.549 Å
   Sc (0.000, 0.000, 0.000): 8 Pd at 2.84 Å, 6 Pb at 3.27 Å
   Pd (0.250, 0.750, 0.250): 4 Sc at 2.84 Å, 4 Pb at 2.84 Å, 6 Pd at 3.27 Å
   Pb (0.000, 0.500, 0.000): 8 Pd at 2.84 Å, 6 Sc at 3.27 Å

B) Cm, 77.0 Å³ per formula unit, relative energy 13.1 kcal/mol; a = 9.095 Å, b = 3.607 Å, c = 6.041 Å, β = 129.0 °
   Sc (0.937, 0.000, 0.069): 6 Pd at 2.75–2.79 Å, 4 Pb at 3.14–3.20 Å, 2 Sc at 3.61 Å
   Pd (0.308, 0.000, 0.263): 3 Pb at 2.70–2.78 Å, 3 Sc at 2.78 Å, 3 Pd at 2.81–2.85 Å
   Pd (0.192, 0.500, 0.482): 3 Sc at 2.75 Å, 3 Pb at 2.77–2.83 Å, 3 Pd at 2.81–2.85 Å
   Pb (0.563, 0.500, 0.687): 6 Pd at 2.70–2.83 Å, 4 Sc at 3.14–3.20 Å, 2 Pb at 3.61 Å


Relaxed crystal structure (±0.05 eV per atom)

ScPd3
Space group Pm-3m (No. 221), 4 atoms in the conventional cell
Cell: a = 3.945 Å
Sc ×1 at 0.5000 0.5000 0.5000
Pd ×3 at 0.0000 0.0000 0.5000
Volume 61.4 Å³ per formula unit, formation energy -3.56 eV per formula unit


Crystal structures of PrScSi (±1.9 kJ/mol)

A) I4/mmm, 75.0 Å³ per formula unit, energy above the lowest 119.6 kJ/mol
   Pr: 4 Si at 3.07 Å, 5 Sc at 3.29–3.49 Å, 9 Pr at 4.05–4.60 Å
   Sc: 4 Si at 2.78 Å, 1 Sc at 3.14 Å, 5 Pr at 3.29–3.49 Å
   Si: 4 Sc at 2.78 Å, 4 Pr at 3.07 Å

B) I4/mmm, 72.4 Å³ per formula unit, energy above the lowest 0.0 kJ/mol
   Pr: 5 Si at 3.15–3.19 Å, 4 Sc at 3.51 Å, 8 Pr at 3.82–4.29 Å
   Sc: 4 Si at 2.88 Å, 4 Sc at 3.03 Å, 4 Pr at 3.51 Å
   Si: 4 Sc at 2.88 Å, 5 Pr at 3.15–3.19 Å


Relaxed crystal structures (±0.03 eV per atom)

PrScS3
Space group Pnma (No. 62), 20 atoms in the conventional cell
Cell: a = 7.121 Å, b = 9.490 Å, c = 6.444 Å
Pr ×4 at 0.9021 0.7500 0.0365
Sc ×4 at 0.0000 0.0000 0.5000
S ×8 at 0.6867 0.5615 0.3232
S ×4 at 0.9624 0.2500 0.3728
Volume 108.9 Å³ per formula unit, formation energy -11.70 eV per formula unit

SmRe3O16
Space group Pna2_1 (No. 33), 80 atoms in the conventional cell
Cell: a = 14.983 Å, b = 8.613 Å, c = 10.494 Å
Sm ×4 at 0.6582 0.7513 0.4205
Re ×4 at 0.6892 0.5772 0.0766
Re ×4 at 0.9153 0.7677 0.2789
Re ×4 at 0.6594 0.0653 0.1262
O ×4 at 0.5757 0.0232 0.4465
O ×4 at 0.0933 0.0404 0.4435
O ×4 at 0.5904 0.9982 0.0093
O ×4 at 0.6205 0.2415 0.1750
O ×4 at 0.7301 0.9330 0.5535
O ×4 at 0.6601 0.9370 0.2569
O ×4 at 0.7334 0.7506 0.0287
O ×4 at 0.6583 0.5941 0.2374
O ×4 at 0.5982 0.5389 0.9841
O ×4 at 0.8113 0.7572 0.3551
O ×4 at 0.7327 0.5929 0.5664
O ×4 at 0.6053 0.7738 0.7628
O ×4 at 0.5053 0.7347 0.3865
O ×4 at 0.9211 0.9314 0.1881
O ×4 at 0.5729 0.7671 0.6579
O ×4 at 0.9256 0.6115 0.1801
Volume 338.5 Å³ per formula unit, formation energy -26.15 eV per formula unit

Cs4CO4
Space group C2 (No. 5), 18 atoms in the conventional cell
Cell: a = 13.036 Å, b = 5.471 Å, c = 6.757 Å, β = 120.48 °
Cs ×4 at 0.3586 0.8317 0.6056
Cs ×4 at 0.3585 0.1675 0.1192
C ×2 at 0.0000 0.9989 0.0000
O ×4 at 0.4257 0.6481 0.0490
O ×4 at 0.0749 0.8498 0.1939
Volume 207.7 Å³ per formula unit, formation energy -13.50 eV per formula unit

CuHo2TiO6
Space group P-6m2 (No. 187), 10 atoms in the conventional cell
Cell: a = 3.627 Å, c = 10.975 Å
Ho ×2 at 0.0000 0.0000 0.2214
Ti ×1 at 0.6667 0.3333 0.5000
Cu ×1 at 0.3333 0.6667 0.0000
O ×2 at 0.6667 0.3333 0.3335
O ×2 at 0.3333 0.6667 0.8284
O ×1 at 0.0000 0.0000 0.5000
O ×1 at 0.0000 0.0000 0.0000
Volume 125.0 Å³ per formula unit, formation energy -29.85 eV per formula unit

FeOF
Space group Pm (No. 6), 54 atoms in the conventional cell
Cell: a = 13.825 Å, b = 3.026 Å, c = 13.867 Å, β = 90.15 °
Fe ×1 at 0.9866 0.5000 0.0020
Fe ×1 at 0.9948 0.5000 0.6622
Fe ×1 at 0.9917 0.5000 0.3412
Fe ×1 at 0.8302 0.0000 0.8524
Fe ×1 at 0.8453 0.0000 0.5024
Fe ×1 at 0.8503 0.0000 0.1732
Fe ×1 at 0.6641 0.5000 0.0008
Fe ×1 at 0.6543 0.5000 0.6718
Fe ×1 at 0.6534 0.5000 0.3359
Fe ×1 at 0.5138 0.0000 0.5034
Fe ×1 at 0.4939 0.0000 0.8175
Fe ×1 at 0.5170 0.0000 0.1655
Fe ×1 at 0.3210 0.5000 0.0032
Fe ×1 at 0.3257 0.5000 0.6749
Fe ×1 at 0.3252 0.5000 0.3328
Fe ×1 at 0.1804 0.0000 0.8360
Fe ×1 at 0.1664 0.0000 0.4780
Fe ×1 at 0.1797 0.0000 0.1692
O ×1 at 0.9323 0.0000 0.4014
O ×1 at 0.9341 0.0000 0.0644
O ×1 at 0.9016 0.5000 0.8949
O ×1 at 0.9006 0.5000 0.5704
O ×1 at 0.9027 0.5000 0.2347
O ×1 at 0.7276 0.0000 0.9350
O ×1 at 0.6051 0.0000 0.7372
O ×1 at 0.6031 0.0000 0.4008
O ×1 at 0.5999 0.0000 0.0616
O ×1 at 0.5638 0.5000 0.5692
O ×1 at 0.5677 0.5000 0.2313
O ×1 at 0.4306 0.5000 0.7629
O ×1 at 0.2596 0.0000 0.7251
O ×1 at 0.2748 0.0000 0.3982
O ×1 at 0.2669 0.0000 0.0640
O ×1 at 0.2344 0.5000 0.8959
O ×1 at 0.2336 0.5000 0.2315
O ×1 at 0.0997 0.5000 0.4320
F ×1 at 0.9365 0.0000 0.7327
F ×1 at 0.7738 0.5000 0.7616
F ×1 at 0.7671 0.5000 0.4382
F ×1 at 0.7676 0.5000 0.1076
F ×1 at 0.7360 0.0000 0.2716
F ×1 at 0.7338 0.0000 0.6007
F ×1 at 0.5575 0.5000 0.8973
F ×1 at 0.4374 0.5000 0.4315
F ×1 at 0.4327 0.5000 0.1005
F ×1 at 0.4013 0.0000 0.9351
F ×1 at 0.3927 0.0000 0.5930
F ×1 at 0.4028 0.0000 0.2648
F ×1 at 0.2296 0.5000 0.5620
F ×1 at 0.0938 0.5000 0.7677
F ×1 at 0.1006 0.5000 0.0993
F ×1 at 0.0682 0.0000 0.9332
F ×1 at 0.0697 0.0000 0.6055
F ×1 at 0.0670 0.0000 0.2648
Volume 32.2 Å³ per formula unit, formation energy -6.28 eV per formula unit

LiTbSe2
Space group P4/mmm (No. 123), 4 atoms in the conventional cell
Cell: a = 4.063 Å, c = 5.533 Å
Li ×1 at 0.5000 0.5000 0.0000
Tb ×1 at 0.0000 0.0000 0.5000
Se ×1 at 0.5000 0.5000 0.5000
Se ×1 at 0.0000 0.0000 0.0000
Volume 91.3 Å³ per formula unit, formation energy -7.44 eV per formula unit


Crystal structures of Pr3Sc (±3 kJ/mol)

A) P6_3/mmc, 126.5 Å³ per formula unit, energy above the lowest 0.0 kJ/mol; a = 7.151 Å, c = 5.714 Å
   Pr (0.342, 0.171, 0.750): 12 Pr at 3.48–4.98 Å, 4 Sc at 3.49–3.58 Å
   Sc (0.667, 0.333, 0.250): 12 Pr at 3.49–3.58 Å
B) I4/mmm, 124.7 Å³ per formula unit, energy above the lowest 1.5 kJ/mol; a = 5.000 Å, c = 9.972 Å
   Pr (0.000, 0.500, 0.250): 14 Pr at 3.53–5.00 Å, 4 Sc at 3.53 Å
   Pr (0.500, 0.500, 0.000): 12 Pr at 3.53–5.00 Å, 4 Sc at 3.54 Å
   Sc (0.500, 0.500, 0.500): 12 Pr at 3.53 Å


Crystal structures of Rb3ScF6 (±7 meV/atom)

1) P4/mnc, 188.8 Å³ per formula unit, energy above the lowest 0 meV/atom
   Rb: 8 F at 2.84–3.19 Å
   Rb: 6 F at 2.66–2.68 Å
   Sc: 6 F at 2.01 Å
   F: 1 Sc at 2.01 Å, 3 Rb at 2.68–2.84 Å
   F: 1 Sc at 2.02 Å, 5 Rb at 2.66–3.19 Å
2) Fm-3m, 194.7 Å³ per formula unit, energy above the lowest 28 meV/atom
   Rb: 12 F at 3.27 Å
   Rb: 6 F at 2.60 Å
   Sc: 6 F at 2.00 Å
   F: 1 Sc at 2.00 Å, 5 Rb at 2.60–3.27 Å


Crystal structures of Rb2ScSi4O10F (±12 kJ/mol)

a) I4/m, 261.6 Å³ per formula unit, relative energy 6.3 kJ/mol
   Rb: 9 O at 2.90–3.32 Å, 1 F at 3.02 Å
   Sc: 2 F at 2.01–2.12 Å, 4 O at 2.07 Å
   Si: 4 O at 1.57–1.63 Å
   O: 1 to 2 Si at 1.57–1.63 Å, 1 to 2 Rb at 2.90–3.32 Å, 0 to 1 Sc at 2.07 Å
   F: 2 Sc at 2.01–2.12 Å, 0 to 4 Rb at 3.02 Å

b) P2_1/m, 259.8 Å³ per formula unit, relative energy 0.0 kJ/mol
   Rb: 9 to 11 O at 2.85–3.71 Å, 0 to 2 F at 2.93–3.49 Å
   Sc: 4 O at 2.07–2.09 Å, 2 F at 2.08–2.13 Å
   Si: 4 O at 1.57–1.64 Å
   O: 1 to 2 Si at 1.57–1.64 Å, 1 to 3 Rb at 2.85–3.71 Å, 0 to 1 Sc at 2.07–2.09 Å
   F: 2 Sc at 2.08–2.13 Å, 1 to 3 Rb at 2.93–3.49 Å